Relaxed crystal structures (computed, ±0.05 eV/atom)

### BaGd2Sc2O7
Space group P4_2/mnm (No. 136), 48 atoms in the conventional cell
Cell: a = 5.757 Å, c = 19.827 Å
Ba ×4 at 0.7389 0.2611 0.5000; neighbours 12 O at 2.71–3.40 Å
Gd ×8 at 0.7205 0.2795 0.3147; neighbours 7 O at 2.19–2.53 Å
Sc ×8 at 0.7413 0.2587 0.1042; neighbours 6 O at 2.05–2.23 Å
O ×4 at 0.7858 0.7858 0.5000; neighbours 2 Sc at 2.08 Å, 4 Ba at 2.75–3.03 Å
O ×8 at 0.8206 0.1794 0.2120; neighbours 3 Gd at 2.19–2.37 Å, 1 Sc at 2.23 Å
O ×8 at 0.5000 0.0000 0.3832; neighbours 2 Sc at 2.05 Å, 2 Gd at 2.46 Å, 2 Ba at 3.08 Å
O ×4 at 0.0000 0.0000 0.3663; neighbours 2 Sc at 2.05 Å, 2 Gd at 2.50 Å, 2 Ba at 3.40 Å
O ×4 at 0.0000 0.0000 0.0952; neighbours 2 Sc at 2.11 Å, 2 Gd at 2.53 Å, 2 Ba at 2.71 Å
Volume 164.3 Å³ per formula unit, formation energy -3.781 eV/atom
Same arrangement of atoms: BaNd2Sc2O7, SrTb2Fe2O7, BaEu2Sc2O7, BaSm2Sc2O7

### MgSO6
Space group P2_12_12_1 (No. 19), 64 atoms in the conventional cell
Cell: a = 9.762 Å, b = 9.838 Å, c = 10.348 Å
Mg ×4 at 0.1360 0.9221 0.2207; neighbours 4 O at 1.91 Å
Mg ×4 at 0.6565 0.1160 0.0238; neighbours 4 O at 1.92 Å
S ×4 at 0.8570 0.0944 0.2777; neighbours 4 O at 1.46 Å
S ×4 at 0.3183 0.1056 0.0286; neighbours 4 O at 1.46 Å
O ×4 at 0.9029 0.2327 0.3068; neighbours 1 S at 1.46 Å, 1 Mg at 1.92 Å
O ×4 at 0.7368 0.0986 0.1931; neighbours 1 S at 1.46 Å, 1 Mg at 1.93 Å
O ×4 at 0.8204 0.0269 0.3986; neighbours 1 S at 1.46 Å, 1 Mg at 1.93 Å
O ×4 at 0.9668 0.0205 0.2120; neighbours 1 S at 1.46 Å, 1 Mg at 1.92 Å
O ×4 at 0.2781 0.9936 0.1132; neighbours 1 S at 1.46 Å, 1 Mg at 1.91 Å
O ×4 at 0.2347 0.2253 0.0581; neighbours 1 S at 1.46 Å, 1 Mg at 1.93 Å
O ×4 at 0.2965 0.0644 0.8943; neighbours 1 S at 1.46 Å, 1 Mg at 1.92 Å
O ×4 at 0.4627 0.1382 0.0502; neighbours 1 S at 1.46 Å, 1 Mg at 1.92 Å
O ×4 at 0.5068 0.9225 0.3111; neighbours 1 O at 1.21 Å
O ×4 at 0.2281 0.2604 0.3721; neighbours 1 O at 1.21 Å
O ×4 at 0.6531 0.7280 0.1188; neighbours 1 O at 1.21 Å
O ×4 at 0.9790 0.0388 0.9209; neighbours 1 O at 1.21 Å
Volume 124.2 Å³ per formula unit, formation energy -1.651 eV/atom

### LiCoPO4
Space group C2/c (No. 15), 56 atoms in the conventional cell
Cell: a = 8.099 Å, b = 5.726 Å, c = 15.647 Å, β = 91.60 °
Li ×8 at 0.2751 0.0146 0.7435; neighbours 4 O at 1.88–2.09 Å
Co ×8 at 0.6583 0.2554 0.5835; neighbours 5 O at 1.96–2.25 Å
P ×8 at 0.4884 0.7559 0.6294; neighbours 4 O at 1.53–1.55 Å
O ×8 at 0.3462 0.7272 0.6913; neighbours 1 P at 1.53 Å, 2 Li at 1.88–1.93 Å, 1 Co at 2.25 Å
O ×8 at 0.8831 0.0617 0.8631; neighbours 1 P at 1.53 Å, 1 Co at 1.97 Å, 1 Li at 2.09 Å
O ×8 at 0.4309 0.9931 0.8522; neighbours 1 P at 1.53 Å, 1 Co at 1.96 Å, 1 Li at 2.09 Å
O ×8 at 0.3991 0.7529 0.5405; neighbours 1 P at 1.55 Å, 2 Co at 1.98–2.08 Å
Volume 90.7 Å³ per formula unit, formation energy -2.234 eV/atom

### Ce2Ni12As7
Space group P-6 (No. 174), 21 atoms in the conventional cell
Cell: a = 9.375 Å, c = 3.850 Å
Ce ×1 at 0.6667 0.3333 0.0000; neighbours 9 As at 3.03–3.90 Å, 12 Ni at 3.14–3.28 Å, 2 Ce at 3.85 Å
Ce ×1 at 0.0000 0.0000 0.5000; neighbours 9 As at 3.01–3.82 Å, 12 Ni at 3.08–3.72 Å, 2 Ce at 3.85 Å
Ni ×3 at 0.7702 0.0470 0.0000; neighbours 4 As at 2.36–2.39 Å, 5 Ni at 2.54–3.05 Å, 3 Ce at 3.08–3.28 Å
Ni ×3 at 0.4810 0.5369 0.0000; neighbours 4 As at 2.25–2.39 Å, 7 Ni at 2.54–2.81 Å, 1 Ce at 3.16 Å
Ni ×3 at 0.7097 0.6174 0.5000; neighbours 4 As at 2.38–2.45 Å, 5 Ni at 2.65–2.76 Å, 3 Ce at 3.14–3.24 Å
Ni ×3 at 0.5418 0.7764 0.5000; neighbours 5 As at 2.43–2.63 Å, 9 Ni at 2.65–3.05 Å, 1 Ce at 3.72 Å
As ×3 at 0.7332 0.7782 0.0000; neighbours 7 Ni at 2.32–2.63 Å, 3 Ce at 3.01–3.90 Å
As ×3 at 0.4373 0.3694 0.5000; neighbours 7 Ni at 2.38–2.45 Å, 3 Ce at 3.03–3.82 Å
As ×1 at 0.3333 0.6667 0.0000; neighbours 9 Ni at 2.25–2.56 Å
Volume 293.0 Å³ per formula unit, formation energy -0.650 eV/atom
Same arrangement of atoms: Sm2Co12P7, K2Ni12As7, Sm2Fe12P7

### MgW2O6
Space group P4/mmm (No. 123), 9 atoms in the conventional cell
Cell: a = 3.848 Å, c = 7.634 Å
Mg ×1 at 0.0000 0.0000 0.5000
W ×2 at 0.5000 0.5000 0.7545; neighbours 6 O at 1.87–1.94 Å
O ×1 at 0.5000 0.5000 0.0000; neighbours 2 W at 1.87 Å
O ×1 at 0.5000 0.5000 0.5000; neighbours 2 W at 1.94 Å
O ×4 at 0.5000 0.0000 0.7324; neighbours 2 W at 1.93 Å
Volume 113.0 Å³ per formula unit, formation energy -2.134 eV/atom

### VF4
Space group P-1 (No. 2), 20 atoms in the conventional cell
Cell: a = 5.061 Å, b = 5.448 Å, c = 9.292 Å, α = 87.64 °, β = 89.10 °, γ = 89.97 °
V ×2 at 0.7502 0.6600 0.9999; neighbours 6 F at 1.69–2.01 Å
V ×2 at 0.7503 0.1600 0.4990; neighbours 6 F at 1.69–2.01 Å
F ×2 at 0.5877 0.3848 0.9038; neighbours 2 V at 1.93–1.96 Å
F ×2 at 0.6185 0.8567 0.8713; neighbours 1 V at 1.71 Å
F ×2 at 0.6184 0.3546 0.3694; neighbours 1 V at 1.71 Å
F ×2 at 0.5878 0.8831 0.4046; neighbours 2 V at 1.93–1.96 Å
F ×2 at 0.8708 0.3383 0.6280; neighbours 1 V at 1.69 Å
F ×2 at 0.9262 0.8736 0.6025; neighbours 2 V at 1.89–2.01 Å
F ×2 at 0.9261 0.3717 0.1017; neighbours 2 V at 1.89–2.01 Å
F ×2 at 0.8710 0.8357 0.1300; neighbours 1 V at 1.69 Å
Volume 64.0 Å³ per formula unit, formation energy -2.817 eV/atom

Relaxed crystal structures (±0.7 kcal/mol per atom)

Li5BiS4
Space group Pbca (No. 61), 80 atoms in the conventional cell
Cell: a = 10.960 Å, b = 11.634 Å, c = 11.834 Å
Li ×8; neighbours 4 S at 2.40–2.51 Å
Li ×8; neighbours 4 S at 2.38–2.53 Å
Li ×8; neighbours 4 S at 2.34–2.54 Å
Li ×8; neighbours 4 S at 2.39–2.56 Å
Li ×8; neighbours 4 S at 2.36–2.54 Å
Bi ×8; neighbours 4 S at 2.59–2.83 Å
S ×8; neighbours 5 Li at 2.34–2.40 Å, 1 Bi at 2.83 Å
S ×8; neighbours 5 Li at 2.40–2.54 Å, 1 Bi at 2.70 Å
S ×8; neighbours 5 Li at 2.51–2.56 Å, 1 Bi at 2.59 Å
S ×8; neighbours 5 Li at 2.45–2.54 Å, 1 Bi at 2.62 Å
Volume 188.6 Å³ per formula unit, formation energy -267 kcal/mol

---

Li2Fe3SnO8
Space group P1 (No. 1), 56 atoms in the conventional cell
Cell: a = 8.307 Å, b = 8.374 Å, c = 8.431 Å, α = 89.92 °, β = 89.96 °, γ = 89.97 °
Li ×1; neighbours 6 O at 2.05–2.14 Å
Li ×1; neighbours 4 O at 1.90–2.03 Å
Li ×1; neighbours 4 O at 1.91–2.02 Å
Li ×1; neighbours 6 O at 2.06–2.12 Å
Li ×1; neighbours 6 O at 2.04–2.20 Å
Li ×1; neighbours 4 O at 1.91–2.02 Å
Li ×1; neighbours 4 O at 1.92–2.02 Å
Li ×1; neighbours 6 O at 2.04–2.15 Å
Fe ×1; neighbours 6 O at 1.76–2.00 Å
Fe ×1; neighbours 6 O at 1.91–2.08 Å
Fe ×1; neighbours 6 O at 1.87–2.12 Å
Fe ×1; neighbours 6 O at 1.87–2.12 Å
Fe ×1; neighbours 6 O at 1.88–2.15 Å
Fe ×1; neighbours 6 O at 1.88–2.13 Å
Fe ×1; neighbours 6 O at 1.76–2.06 Å
Fe ×1; neighbours 6 O at 1.92–2.11 Å
Fe ×1; neighbours 6 O at 1.88–2.15 Å
Fe ×1; neighbours 6 O at 1.86–2.12 Å
Fe ×1; neighbours 6 O at 1.91–2.13 Å
Fe ×1; neighbours 6 O at 1.77–2.06 Å
Sn ×1; neighbours 4 O at 1.96 Å
Sn ×1; neighbours 4 O at 1.94–1.97 Å
Sn ×1; neighbours 4 O at 1.94–1.98 Å
Sn ×1; neighbours 4 O at 1.94–1.97 Å
O ×1; neighbours 2 Fe at 1.77–2.05 Å, 2 Li at 2.02–2.12 Å
O ×1; neighbours 2 Fe at 1.87–1.91 Å, 2 Li at 1.92–2.12 Å
O ×1; neighbours 3 Fe at 1.86–2.08 Å, 1 Li at 2.03 Å
O ×1; neighbours 2 Fe at 1.79–1.97 Å, 2 Li at 2.00–2.11 Å
O ×1; neighbours 1 Sn at 1.95 Å, 2 Fe at 2.00–2.06 Å, 1 Li at 2.07 Å
O ×1; neighbours 1 Sn at 1.96 Å, 3 Fe at 2.07–2.13 Å
O ×1; neighbours 2 Fe at 1.95–2.12 Å, 1 Sn at 1.96 Å, 1 Li at 2.07 Å
O ×1; neighbours 1 Sn at 1.96 Å, 2 Fe at 1.99–2.03 Å, 1 Li at 2.14 Å
O ×1; neighbours 1 Sn at 1.95 Å, 2 Fe at 1.99–2.08 Å, 1 Li at 2.12 Å
O ×1; neighbours 1 Sn at 1.94 Å, 2 Fe at 2.04 Å, 1 Li at 2.06 Å
O ×1; neighbours 1 Sn at 1.97 Å, 3 Fe at 2.00–2.15 Å
O ×1; neighbours 1 Sn at 1.95 Å, 2 Fe at 2.02–2.04 Å, 1 Li at 2.05 Å
O ×1; neighbours 2 Fe at 1.88–1.93 Å, 2 Li at 1.90–2.11 Å
O ×1; neighbours 1 Li at 1.91 Å, 3 Fe at 1.99–2.02 Å
O ×1; neighbours 2 Fe at 1.87–1.92 Å, 2 Li at 1.93–2.11 Å
O ×1; neighbours 2 Fe at 1.76–2.05 Å, 2 Li at 2.00–2.11 Å
O ×1; neighbours 2 Fe at 1.88–1.93 Å, 2 Li at 1.92–2.08 Å
O ×1; neighbours 2 Fe at 1.88–1.93 Å, 2 Li at 1.91–2.10 Å
O ×1; neighbours 1 Li at 1.93 Å, 3 Fe at 1.98–2.01 Å
O ×1; neighbours 2 Fe at 1.81–1.96 Å, 2 Li at 2.02–2.07 Å
O ×1; neighbours 1 Sn at 1.95 Å, 2 Fe at 2.01–2.11 Å, 1 Li at 2.05 Å
O ×1; neighbours 1 Sn at 1.98 Å, 3 Fe at 2.01–2.15 Å
O ×1; neighbours 1 Sn at 1.94 Å, 2 Fe at 2.04–2.06 Å, 1 Li at 2.04 Å
O ×1; neighbours 1 Sn at 1.97 Å, 2 Fe at 2.00 Å, 1 Li at 2.20 Å
O ×1; neighbours 1 Sn at 1.96 Å, 2 Fe at 1.98–2.05 Å, 1 Li at 2.08 Å
O ×1; neighbours 1 Sn at 1.94 Å, 1 Li at 2.04 Å, 2 Fe at 2.05 Å
O ×1; neighbours 1 Sn at 1.97 Å, 3 Fe at 2.01–2.13 Å
O ×1; neighbours 1 Sn at 1.96 Å, 2 Fe at 2.02–2.04 Å, 1 Li at 2.14 Å
O ×1; neighbours 2 Fe at 1.82–1.96 Å, 2 Li at 1.97–2.06 Å
O ×1; neighbours 1 Li at 1.93 Å, 3 Fe at 1.99–2.01 Å
O ×1; neighbours 2 Fe at 1.86–1.91 Å, 2 Li at 1.97–2.08 Å
O ×1; neighbours 2 Fe at 1.76–2.04 Å, 2 Li at 2.02–2.15 Å
Volume 146.6 Å³ per formula unit, formation energy -565 kcal/mol

---

Ba5Zn4Gd8O21
Space group I4/m (No. 87), 76 atoms in the conventional cell
Cell: a = 13.848 Å, c = 5.737 Å
Ba ×8; neighbours 10 O at 2.64–3.22 Å
Ba ×2; neighbours 10 O at 2.87–2.92 Å
Gd ×8; neighbours 7 O at 2.32–2.41 Å
Gd ×8; neighbours 7 O at 2.30–2.52 Å
Zn ×8; neighbours 5 O at 1.98–2.13 Å
O ×16; neighbours 1 Zn at 2.04 Å, 3 Gd at 2.30–2.37 Å, 2 Ba at 3.18–3.22 Å
O ×16; neighbours 1 Zn at 2.13 Å, 3 Gd at 2.33–2.41 Å, 2 Ba at 2.92 Å
O ×8; neighbours 1 Zn at 1.98 Å, 1 Gd at 2.52 Å, 4 Ba at 2.64–2.87 Å
O ×2; neighbours 4 Gd at 2.33 Å, 2 Ba at 2.87 Å
Volume 550.0 Å³ per formula unit, formation energy -2799 kcal/mol
Same arrangement of atoms: Ba5Zn4Er8O21, Ba5Zn4Dy8O21, Ba5Zn4Eu8O21, Ba5Zn4Tm8O21

---

RbCr15Te24
Space group P-1 (No. 2), 40 atoms in the conventional cell
Cell: a = 10.293 Å, b = 11.647 Å, c = 11.691 Å, α = 119.86 °, β = 90.53 °, γ = 112.18 °
Rb ×1; neighbours 10 Te at 3.71–3.96 Å
Cr ×2; neighbours 6 Te at 2.68–2.81 Å, 1 Cr at 3.20 Å
Cr ×2; neighbours 6 Te at 2.67–2.82 Å, 1 Cr at 3.21 Å
Cr ×2; neighbours 6 Te at 2.67–2.82 Å, 1 Cr at 3.20 Å
Cr ×2; neighbours 6 Te at 2.68–2.78 Å, 1 Cr at 3.20 Å
Cr ×2; neighbours 6 Te at 2.68–2.76 Å, 1 Cr at 3.21 Å
Cr ×2; neighbours 6 Te at 2.68–2.77 Å, 1 Cr at 3.20 Å
Cr ×1; neighbours 6 Te at 2.70–2.72 Å
Cr ×2; neighbours 6 Te at 2.69–2.73 Å
Te ×2; neighbours 4 Cr at 2.69–2.74 Å
Te ×2; neighbours 4 Cr at 2.70–2.75 Å, 1 Rb at 3.85 Å
Te ×2; neighbours 4 Cr at 2.70–2.74 Å
Te ×2; neighbours 5 Cr at 2.75–2.82 Å
Te ×2; neighbours 5 Cr at 2.73–2.81 Å
Te ×2; neighbours 5 Cr at 2.74–2.82 Å
Te ×2; neighbours 3 Cr at 2.68 Å, 1 Rb at 3.96 Å
Te ×2; neighbours 3 Cr at 2.68 Å, 1 Rb at 3.96 Å
Te ×2; neighbours 3 Cr at 2.68 Å
Te ×2; neighbours 3 Cr at 2.67–2.72 Å, 1 Rb at 3.71 Å
Te ×2; neighbours 3 Cr at 2.67–2.72 Å
Te ×2; neighbours 3 Cr at 2.67–2.73 Å, 1 Rb at 3.72 Å
Volume 1091.1 Å³ per formula unit, formation energy -350 kcal/mol

---

Ba4CoNi3S8
Space group Amm2 (No. 38), 32 atoms in the conventional cell
Cell: a = 4.408 Å, b = 8.860 Å, c = 17.758 Å
Ba ×2; neighbours 9 S at 3.13–3.47 Å
Ba ×2; neighbours 9 S at 3.10–3.50 Å
Ba ×4; neighbours 9 S at 3.11–3.53 Å
Co ×2; neighbours 5 S at 2.27–2.36 Å
Ni ×2; neighbours 5 S at 2.31–2.33 Å
Ni ×4; neighbours 5 S at 2.31–2.34 Å
S ×4; neighbours 3 Ni at 2.33 Å, 1 Co at 2.36 Å, 4 Ba at 3.47–3.50 Å
S ×2; neighbours 4 Ni at 2.33 Å, 4 Ba at 3.47 Å
S ×2; neighbours 2 Ni at 2.34 Å, 2 Co at 2.36 Å, 4 Ba at 3.46–3.53 Å
S ×2; neighbours 1 Ni at 2.31 Å, 5 Ba at 3.10–3.13 Å
S ×2; neighbours 1 Co at 2.27 Å, 5 Ba at 3.13–3.17 Å
S ×4; neighbours 1 Ni at 2.31 Å, 5 Ba at 3.11–3.15 Å
Volume 346.8 Å³ per formula unit, formation energy -527 kcal/mol

---

Zn6S5Cl2
Space group P1 (No. 1), 26 atoms in the conventional cell
Cell: a = 7.624 Å, b = 7.805 Å, c = 9.984 Å, α = 68.91 °, β = 85.28 °, γ = 81.09 °
Zn ×1; neighbours 2 S at 2.21–2.26 Å, 2 Cl at 2.39–2.49 Å
Zn ×1; neighbours 3 Cl at 2.29–2.41 Å, 1 S at 2.30 Å
Zn ×1; neighbours 2 S at 2.19–2.25 Å, 2 Cl at 2.42–2.44 Å
Zn ×1; neighbours 2 S at 2.29–2.38 Å, 2 Cl at 2.42 Å
Zn ×1; neighbours 4 S at 2.24–2.44 Å
Zn ×1; neighbours 4 S at 2.31–2.37 Å
Zn ×1; neighbours 3 S at 2.31–2.38 Å, 1 Cl at 2.42 Å
Zn ×1; neighbours 4 S at 2.32–2.50 Å
Zn ×1; neighbours 4 S at 2.27–2.61 Å
Zn ×1; neighbours 3 S at 2.23–2.32 Å
Zn ×1; neighbours 3 S at 2.26–2.29 Å
Zn ×1; neighbours 4 S at 2.29–2.59 Å
S ×1; neighbours 3 Zn at 2.24–2.29 Å
S ×1; neighbours 4 Zn at 2.29–2.39 Å
S ×1; neighbours 3 Zn at 2.23–2.31 Å
S ×1; neighbours 4 Zn at 2.28–2.50 Å
S ×1; neighbours 4 Zn at 2.26–2.40 Å
S ×1; neighbours 4 Zn at 2.30–2.61 Å
S ×1; neighbours 4 Zn at 2.25–2.44 Å
S ×1; neighbours 3 Zn at 2.21–2.32 Å
S ×1; neighbours 4 Zn at 2.29–2.59 Å
S ×1; neighbours 3 Zn at 2.19–2.35 Å
Cl ×1; neighbours 3 Zn at 2.42–2.49 Å
Cl ×1; neighbours 3 Zn at 2.39–2.44 Å
Cl ×1; neighbours 2 Zn at 2.29–2.42 Å
Cl ×1; neighbours 2 Zn at 2.30–2.42 Å
Volume 273.7 Å³ per formula unit, formation energy -283 kcal/mol